## Relaxed crystal structures (calculated, from a machine-learned potential, ±0.7 kcal/mol per atom)

### MgSm2Cr2O8
Space group C2 (No. 5), 26 atoms in the conventional cell
Cell: a = 6.389 Å, b = 10.293 Å, c = 6.192 Å, β = 120.60 °
Sm ×2 at 0.5000 0.0974 0.5000; neighbours 8 O at 2.28–2.55 Å
Sm ×2 at 0.5000 0.8751 0.0000; neighbours 8 O at 2.36–2.50 Å
Mg ×2 at 0.5000 0.3861 0.5000; neighbours 4 O at 1.96 Å
Cr ×2 at 0.5000 0.6481 0.5000; neighbours 4 O at 1.73–1.84 Å
Cr ×2 at 0.5000 0.3712 0.0000; neighbours 4 O at 1.75–1.79 Å
O ×4 at 0.2687 0.9609 0.1725; neighbours 1 Cr at 1.75 Å, 2 Sm at 2.28–2.39 Å
O ×4 at 0.6164 0.7315 0.3407; neighbours 1 Cr at 1.73 Å, 2 Sm at 2.36–2.53 Å
O ×4 at 0.2418 0.0258 0.6574; neighbours 1 Cr at 1.84 Å, 1 Mg at 1.97 Å, 2 Sm at 2.42–2.46 Å
O ×4 at 0.5776 0.2850 0.7999; neighbours 1 Cr at 1.79 Å, 1 Mg at 1.96 Å, 2 Sm at 2.50–2.55 Å
Volume 175.3 Å³ per formula unit, formation energy −835 kcal/mol

### Mg30CrSnO32
Space group P4/mmm (No. 123), 64 atoms in the conventional cell
Cell: a = 8.480 Å, c = 8.447 Å
Mg ×2 at 0.0000 0.5000 0.0000; neighbours 6 O at 1.95–2.15 Å
Mg ×2 at 0.0000 0.5000 0.5000; neighbours 6 O at 2.03–2.14 Å
Mg ×1 at 0.0000 0.0000 0.0000; neighbours 6 O at 2.09–2.12 Å
Mg ×1 at 0.0000 0.0000 0.5000; neighbours 6 O at 2.10 Å
Mg ×8 at 0.7562 0.5000 0.2542; neighbours 6 O at 2.07–2.18 Å
Mg ×8 at 0.7507 0.0000 0.2506; neighbours 6 O at 2.11–2.13 Å
Mg ×4 at 0.7546 0.7546 0.0000; neighbours 6 O at 2.08–2.16 Å
Mg ×4 at 0.7510 0.7510 0.5000; neighbours 6 O at 2.11–2.13 Å
Cr ×1 at 0.5000 0.5000 0.5000; neighbours 6 O at 1.96–2.21 Å
Sn ×1 at 0.5000 0.5000 0.0000; neighbours 6 O at 2.26–2.29 Å
O ×4 at 0.5000 0.7698 0.0000; neighbours 5 Mg at 1.95–2.16 Å, 1 Sn at 2.29 Å
O ×4 at 0.5000 0.7603 0.5000; neighbours 5 Mg at 2.03–2.13 Å, 1 Cr at 2.21 Å
O ×4 at 0.0000 0.7534 0.0000; neighbours 6 Mg at 2.08–2.15 Å
O ×4 at 0.0000 0.7519 0.5000; neighbours 6 Mg at 2.10–2.14 Å
O ×8 at 0.7494 0.7494 0.2498; neighbours 6 Mg at 2.11 Å
O ×2 at 0.5000 0.5000 0.2677; neighbours 1 Cr at 1.96 Å, 4 Mg at 2.18 Å, 1 Sn at 2.26 Å
O ×4 at 0.0000 0.5000 0.2520; neighbours 6 Mg at 2.07–2.13 Å
O ×2 at 0.0000 0.0000 0.2505; neighbours 6 Mg at 2.11 Å
Volume 607.4 Å³ per formula unit, formation energy −4375 kcal/mol
Same arrangement of atoms: Mg30CdSnO32, Mg30SnNbO32, Mg30CdNbO32, SrMg30HfO32

### Mg6CrSnO8
Space group Pmm2 (No. 25), 16 atoms in the conventional cell
Cell: a = 4.050 Å, b = 8.306 Å, c = 5.325 Å
Mg ×1 at 0.0000 0.0000 0.5438; neighbours 5 O at 2.03–2.10 Å
Mg ×1 at 0.0000 0.5000 0.4329; neighbours 5 O at 2.07–2.13 Å
Mg ×2 at 0.5000 0.2498 0.5479; neighbours 5 O at 2.07–2.11 Å
Mg ×2 at 0.0000 0.2547 0.0485; neighbours 5 O at 2.04–2.22 Å
Cr ×1 at 0.5000 0.5000 0.9664; neighbours 5 O at 1.98–2.42 Å
Sn ×1 at 0.5000 0.0000 0.0292; neighbours 5 O at 2.10–2.23 Å
O ×2 at 0.5000 0.2623 0.9357; neighbours 1 Cr at 1.98 Å, 3 Mg at 2.07–2.11 Å, 1 Sn at 2.23 Å
O ×2 at 0.0000 0.2432 0.4339; neighbours 5 Mg at 2.05–2.13 Å
O ×1 at 0.5000 0.0000 0.6201; neighbours 4 Mg at 2.07–2.11 Å, 1 Sn at 2.18 Å
O ×1 at 0.5000 0.5000 0.5110; neighbours 4 Mg at 2.07–2.09 Å, 1 Cr at 2.42 Å
O ×1 at 0.0000 0.0000 0.9247; neighbours 3 Mg at 2.03–2.22 Å, 2 Sn at 2.10 Å
O ×1 at 0.0000 0.5000 0.0400; neighbours 3 Mg at 2.04–2.09 Å, 2 Cr at 2.06 Å
Volume 179.1 Å³ per formula unit, formation energy −929 kcal/mol

### Mg6CrSnO8
Space group Pm (No. 6), 16 atoms in the conventional cell
Cell: a = 4.093 Å, b = 4.093 Å, c = 11.024 Å, β = 100.30 °
Mg ×1 at 0.5737 0.0000 0.5185; neighbours 6 O at 2.05–2.15 Å
Mg ×1 at 0.0726 0.5000 0.5161; neighbours 6 O at 2.05–2.17 Å
Mg ×1 at 0.6678 0.5000 0.7140; neighbours 6 O at 2.05–2.30 Å
Mg ×1 at 0.4802 0.5000 0.3243; neighbours 5 O at 2.05–2.10 Å
Mg ×1 at 0.1678 0.0000 0.7139; neighbours 6 O at 2.05–2.30 Å
Mg ×1 at 0.9793 0.0000 0.3224; neighbours 5 O at 2.05–2.12 Å
Cr ×1 at 0.2653 0.5000 0.9167; neighbours 5 O at 2.05–2.17 Å
Sn ×1 at 0.8143 0.0000 0.0188; neighbours 4 O at 2.28 Å
O ×1 at 0.6666 0.0000 0.7114; neighbours 5 Mg at 2.05–2.09 Å
O ×1 at 0.4780 0.0000 0.3199; neighbours 5 Mg at 2.05–2.15 Å
O ×1 at 0.1691 0.5000 0.7166; neighbours 5 Mg at 2.05–2.17 Å, 1 Cr at 2.17 Å
O ×1 at 0.9783 0.5000 0.3202; neighbours 5 Mg at 2.05–2.12 Å
O ×1 at 0.7696 0.5000 0.9256; neighbours 2 Cr at 2.05 Å, 2 Sn at 2.28 Å, 1 Mg at 2.30 Å
O ×1 at 0.5736 0.5000 0.5181; neighbours 6 Mg at 2.05–2.13 Å
O ×1 at 0.2703 0.0000 0.9256; neighbours 2 Cr at 2.05 Å, 2 Sn at 2.28 Å, 1 Mg at 2.30 Å
O ×1 at 0.0735 0.0000 0.5180; neighbours 6 Mg at 2.05–2.12 Å
Volume 181.7 Å³ per formula unit, formation energy −969 kcal/mol

### SrMg14CrO16
Space group P4/mmm (No. 123), 32 atoms in the conventional cell
Cell: a = 8.509 Å, c = 4.361 Å
Sr ×1 at 0.0000 0.0000 0.0000; neighbours 6 O at 2.18–2.31 Å
Mg ×2 at 0.0000 0.5000 0.0000; neighbours 6 O at 1.94–2.18 Å
Mg ×4 at 0.0000 0.2596 0.5000; neighbours 6 O at 2.05–2.21 Å
Mg ×4 at 0.5000 0.2516 0.5000; neighbours 6 O at 2.11–2.18 Å
Mg ×4 at 0.2549 0.2549 0.0000; neighbours 6 O at 2.09–2.18 Å
Cr ×1 at 0.5000 0.5000 0.0000; neighbours 6 O at 2.11–2.18 Å
O ×4 at 0.2715 0.0000 0.0000; neighbours 5 Mg at 1.94–2.18 Å, 1 Sr at 2.31 Å
O ×4 at 0.2516 0.5000 0.0000; neighbours 5 Mg at 2.09–2.18 Å, 1 Cr at 2.11 Å
O ×4 at 0.2504 0.2504 0.5000; neighbours 6 Mg at 2.12–2.18 Å
O ×1 at 0.0000 0.0000 0.5000; neighbours 2 Sr at 2.18 Å, 4 Mg at 2.21 Å
O ×2 at 0.0000 0.5000 0.5000; neighbours 6 Mg at 2.05–2.18 Å
O ×1 at 0.5000 0.5000 0.5000; neighbours 4 Mg at 2.11 Å, 2 Cr at 2.18 Å
Volume 315.8 Å³ per formula unit, formation energy −2159 kcal/mol
Same arrangement of atoms: Mg14CuBiO16, Mg14NiNbO16, Mg14NiVO16, Mg14YNbO16

### Sr2MgCrO4
Space group P4/mmm (No. 123), 8 atoms in the conventional cell
Cell: a = 4.011 Å, c = 6.796 Å
Sr ×2 at 0.0000 0.0000 0.2557; neighbours 8 O at 2.60–2.65 Å
Mg ×1 at 0.5000 0.5000 0.5000; neighbours 4 O at 2.01 Å
Cr ×1 at 0.5000 0.5000 0.0000; neighbours 4 O at 2.01 Å
O ×2 at 0.0000 0.5000 0.5000; neighbours 2 Mg at 2.01 Å, 4 Sr at 2.60 Å
O ×2 at 0.5000 0.0000 0.0000; neighbours 2 Cr at 2.01 Å, 4 Sr at 2.65 Å
Volume 109.4 Å³ per formula unit, formation energy −488 kcal/mol
Same arrangement of atoms: Sr2MgVO4, Sr2MgCuO4

### SrMg14CrO16
Space group Pmmm (No. 47), 32 atoms in the conventional cell
Cell: a = 4.324 Å, b = 8.506 Å, c = 8.597 Å
Sr ×1 at 0.0000 0.0000 0.0000; neighbours 6 O at 2.16–2.33 Å
Mg ×1 at 0.0000 0.0000 0.5000; neighbours 6 O at 1.97–2.16 Å
Mg ×1 at 0.0000 0.5000 0.5000; neighbours 6 O at 2.03–2.16 Å
Mg ×2 at 0.5000 0.7414 0.0000; neighbours 6 O at 2.05–2.20 Å
Mg ×2 at 0.5000 0.7487 0.5000; neighbours 6 O at 2.12–2.16 Å
Mg ×2 at 0.5000 0.0000 0.7397; neighbours 6 O at 2.06–2.24 Å
Mg ×2 at 0.5000 0.5000 0.7461; neighbours 6 O at 2.12–2.18 Å
Mg ×4 at 0.0000 0.7445 0.7418; neighbours 6 O at 2.08–2.22 Å
Cr ×1 at 0.0000 0.5000 0.0000; neighbours 6 O at 1.96–2.27 Å
O ×2 at 0.0000 0.0000 0.7286; neighbours 5 Mg at 1.97–2.18 Å, 1 Sr at 2.33 Å
O ×2 at 0.0000 0.5000 0.7356; neighbours 5 Mg at 2.03–2.16 Å, 1 Cr at 2.27 Å
O ×4 at 0.5000 0.7497 0.7502; neighbours 6 Mg at 2.12–2.16 Å
O ×1 at 0.5000 0.0000 0.0000; neighbours 2 Sr at 2.16 Å, 4 Mg at 2.20–2.24 Å
O ×1 at 0.5000 0.5000 0.0000; neighbours 4 Mg at 2.05–2.18 Å, 2 Cr at 2.16 Å
O ×1 at 0.5000 0.0000 0.5000; neighbours 6 Mg at 2.06–2.16 Å
O ×1 at 0.5000 0.5000 0.5000; neighbours 6 Mg at 2.12–2.16 Å
O ×2 at 0.0000 0.7303 0.0000; neighbours 1 Cr at 1.96 Å, 4 Mg at 2.16–2.22 Å, 1 Sr at 2.29 Å
O ×2 at 0.0000 0.7479 0.5000; neighbours 6 Mg at 2.08–2.16 Å
Volume 316.2 Å³ per formula unit, formation energy −2163 kcal/mol

### SrMgCrO3
Space group Cm (No. 8), 12 atoms in the conventional cell
Cell: a = 11.360 Å, b = 4.065 Å, c = 3.316 Å, β = 106.44 °
Sr ×2 at 0.8731 0.5000 0.3663; neighbours 8 O at 2.57–2.79 Å
Mg ×2 at 0.6871 0.0000 0.6874; neighbours 5 O at 2.01–2.07 Å
Cr ×2 at 0.0563 0.0000 0.0846; neighbours 5 O at 2.02–2.30 Å
O ×2 at 0.8719 0.0000 0.8460; neighbours 1 Mg at 2.01 Å, 1 Cr at 2.02 Å, 4 Sr at 2.58–2.66 Å
O ×2 at 0.0740 0.5000 0.0807; neighbours 2 Cr at 2.04 Å, 2 Mg at 2.06–2.07 Å, 2 Sr at 2.71–2.79 Å
O ×2 at 0.6878 0.5000 0.6683; neighbours 2 Mg at 2.03 Å, 2 Cr at 2.08–2.30 Å, 2 Sr at 2.57–2.65 Å
Volume 73.4 Å³ per formula unit, formation energy −361 kcal/mol